# Crystal structure (computed, ±0.05 eV/atom)

### LiCrVH2P2O10
Space group P1 (No. 1), 51 atoms in the conventional cell
Cell: a = 5.120 Å, b = 7.213 Å, c = 14.227 Å, α = 91.75 °, β = 94.88 °, γ = 106.40 °
Li ×1 at 0.2560 0.0373 0.1854; neighbours 5 O at 1.93–2.31 Å
Li ×1 at 0.4070 0.6275 0.4778; neighbours 5 O at 1.93–2.30 Å
Li ×1 at 0.7488 0.9531 0.8130; neighbours 5 O at 1.92–2.39 Å
V ×1 at 0.6565 0.6600 0.1657; neighbours 6 O at 1.85–2.02 Å
V ×1 at 0.0063 0.0039 0.4982; neighbours 6 O at 1.86–2.03 Å
V ×1 at 0.3411 0.3369 0.8317; neighbours 6 O at 1.86–2.02 Å
Cr ×1 at 0.9996 0.9986 0.9992; neighbours 6 O at 1.93–1.99 Å
Cr ×1 at 0.3317 0.3320 0.3321; neighbours 6 O at 1.94–1.98 Å
Cr ×1 at 0.6636 0.6608 0.6643; neighbours 6 O at 1.91–1.99 Å
P ×1 at 0.6049 0.2702 0.0416; neighbours 4 O at 1.51–1.56 Å
P ×1 at 0.7387 0.0575 0.2898; neighbours 4 O at 1.52–1.55 Å
P ×1 at 0.9246 0.6065 0.3745; neighbours 4 O at 1.52–1.55 Å
P ×1 at 0.0646 0.3926 0.6232; neighbours 4 O at 1.51–1.56 Å
P ×1 at 0.2630 0.9383 0.7080; neighbours 4 O at 1.52–1.54 Å
P ×1 at 0.3937 0.7266 0.9564; neighbours 4 O at 1.51–1.56 Å
H ×1 at 0.0956 0.7488 0.0968; neighbours 1 O at 0.98 Å
H ×1 at 0.1880 0.4633 0.1815; neighbours 1 O at 0.97 Å
H ×1 at 0.4735 0.2019 0.4835; neighbours 1 O at 0.97 Å
H ×1 at 0.5673 0.9129 0.5679; neighbours 1 O at 0.98 Å
H ×1 at 0.8126 0.5220 0.8123; neighbours 1 O at 0.97 Å
H ×1 at 0.9004 0.2461 0.9006; neighbours 1 O at 0.98 Å
O ×1 at 0.7739 0.1320 0.0583; neighbours 1 P at 1.51 Å, 1 Cr at 1.93 Å
O ×1 at 0.3173 0.1848 0.0705; neighbours 1 P at 1.52 Å, 1 Cr at 1.97 Å, 1 Li at 1.98 Å
O ×1 at 0.3949 0.6704 0.0604; neighbours 1 P at 1.55 Å, 1 V at 1.94 Å
O ×1 at 0.7454 0.4583 0.1049; neighbours 1 P at 1.56 Å, 1 V at 1.85 Å
O ×1 at 0.9791 0.8318 0.1083; neighbours 1 H at 0.98 Å, 1 Li at 1.97 Å, 1 Cr at 1.98 Å, 1 V at 2.02 Å
O ×1 at 0.0287 0.1393 0.2622; neighbours 1 P at 1.53 Å, 1 Li at 1.93 Å, 1 Cr at 1.94 Å
O ×1 at 0.3607 0.4909 0.2206; neighbours 1 H at 0.97 Å, 1 V at 1.90 Å, 1 Cr at 1.98 Å
O ×1 at 0.5700 0.1994 0.2762; neighbours 1 P at 1.52 Å, 1 Cr at 1.95 Å, 1 Li at 2.03 Å
O ×1 at 0.7472 0.9969 0.3921; neighbours 1 P at 1.53 Å, 1 V at 1.91 Å
O ×1 at 0.5868 0.8827 0.2212; neighbours 1 P at 1.55 Å, 1 V at 1.90 Å, 1 Li at 2.31 Å
O ×1 at 0.9160 0.6677 0.2726; neighbours 1 P at 1.53 Å, 1 V at 1.92 Å
O ×1 at 0.0939 0.4650 0.3882; neighbours 1 P at 1.52 Å, 1 Cr at 1.95 Å, 1 Li at 2.02 Å
O ×1 at 0.3018 0.1728 0.4437; neighbours 1 H at 0.97 Å, 1 V at 1.90 Å, 1 Cr at 1.98 Å
O ×1 at 0.6350 0.5241 0.4025; neighbours 1 P at 1.53 Å, 1 Li at 1.93 Å, 1 Cr at 1.94 Å
O ×1 at 0.0763 0.7811 0.4438; neighbours 1 P at 1.55 Å, 1 V at 1.90 Å, 1 Li at 2.30 Å
O ×1 at 0.9177 0.2052 0.5602; neighbours 1 P at 1.56 Å, 1 V at 1.86 Å
O ×1 at 0.3499 0.4777 0.5916; neighbours 1 P at 1.53 Å, 1 Cr at 1.96 Å, 1 Li at 1.97 Å
O ×1 at 0.6834 0.8299 0.5558; neighbours 1 H at 0.98 Å, 1 Li at 1.96 Å, 1 Cr at 1.99 Å, 1 V at 2.03 Å
O ×1 at 0.8986 0.5333 0.6086; neighbours 1 P at 1.51 Å, 1 Cr at 1.91 Å
O ×1 at 0.0837 0.3360 0.7261; neighbours 1 P at 1.53 Å, 1 V at 1.91 Å
O ×1 at 0.4082 0.1146 0.7764; neighbours 1 P at 1.54 Å, 1 V at 1.89 Å, 1 Li at 2.39 Å
O ×1 at 0.2705 0.9966 0.6047; neighbours 1 P at 1.54 Å, 1 V at 1.96 Å
O ×1 at 0.4337 0.7982 0.7240; neighbours 1 P at 1.52 Å, 1 Cr at 1.97 Å, 1 Li at 2.00 Å
O ×1 at 0.6365 0.5031 0.7763; neighbours 1 H at 0.97 Å, 1 V at 1.89 Å, 1 Cr at 1.98 Å
O ×1 at 0.9713 0.8566 0.7330; neighbours 1 P at 1.52 Å, 1 Li at 1.92 Å, 1 Cr at 1.96 Å
O ×1 at 0.0186 0.1642 0.8895; neighbours 1 H at 0.98 Å, 1 Li at 1.97 Å, 1 Cr at 1.99 Å, 1 V at 2.02 Å
O ×1 at 0.2531 0.5389 0.8935; neighbours 1 P at 1.56 Å, 1 V at 1.86 Å
O ×1 at 0.6024 0.3262 0.9378; neighbours 1 P at 1.54 Å, 1 V at 1.95 Å
O ×1 at 0.6822 0.8115 0.9283; neighbours 1 P at 1.52 Å, 1 Li at 1.96 Å, 1 Cr at 1.97 Å
O ×1 at 0.2262 0.8659 0.9400; neighbours 1 P at 1.51 Å, 1 Cr at 1.93 Å
Volume 167.1 Å³ per formula unit, formation energy -2.296 eV/atom


# Crystal structures (±0.05 eV per atom)

TiPtGe
Space group F-43m (No. 216), 12 atoms in the conventional cell
Cell: a = 5.923 Å
Ti ×4 at 0.7500 0.7500 0.2500; neighbours 4 Pt at 2.56 Å, 6 Ge at 2.96 Å
Ge ×4 at 0.7500 0.7500 0.7500; neighbours 4 Pt at 2.56 Å, 6 Ti at 2.96 Å
Pt ×4 at 0.5000 0.5000 0.5000; neighbours 4 Ti at 2.56 Å, 4 Ge at 2.56 Å
Volume 51.9 Å³ per formula unit, formation energy -2.58 eV per formula unit

---

Tm3Ge
Space group I4/mmm (No. 139), 8 atoms in the conventional cell
Cell: a = 4.391 Å, c = 10.064 Å
Tm ×4 at 0.5000 0.0000 0.7500; neighbours 12 Tm at 3.11–4.39 Å, 4 Ge at 3.34 Å
Tm ×2 at 0.5000 0.5000 0.0000; neighbours 4 Ge at 3.11 Å, 12 Tm at 3.34–4.39 Å
Ge ×2 at 0.5000 0.5000 0.5000; neighbours 12 Tm at 3.11–3.34 Å
Volume 97.0 Å³ per formula unit, formation energy -1.39 eV per formula unit

---

K2Ce2Fe4O11
Space group Cmmm (No. 65), 38 atoms in the conventional cell
Cell: a = 7.758 Å, b = 15.415 Å, c = 3.813 Å
K ×4 at 0.7500 0.2500 0.0000; neighbours 12 O at 2.72–3.19 Å
Ce ×4 at 0.7325 0.5000 0.0000; neighbours 10 O at 2.41–2.62 Å
Fe ×4 at 0.0000 0.3698 0.5000; neighbours 5 O at 1.84–2.02 Å
Fe ×4 at 0.0000 0.1283 0.5000; neighbours 6 O at 1.89–2.09 Å
O ×8 at 0.7615 0.4055 0.5000; neighbours 2 Fe at 1.93–2.09 Å, 2 Ce at 2.41 Å, 2 K at 3.06 Å
O ×4 at 0.0000 0.4139 0.0000; neighbours 2 Fe at 2.02 Å, 2 Ce at 2.46 Å, 2 K at 3.19 Å
O ×4 at 0.0000 0.1074 0.0000; neighbours 2 Fe at 1.93 Å, 2 Ce at 2.45 Å, 2 K at 2.93 Å
O ×4 at 0.0000 0.2506 0.5000; neighbours 2 Fe at 1.84–1.89 Å, 4 K at 2.72 Å
O ×2 at 0.0000 0.0000 0.5000; neighbours 2 Fe at 1.98 Å, 4 Ce at 2.62 Å
Volume 228.0 Å³ per formula unit, formation energy -44.63 eV per formula unit

---

TcOF4
Space group P6_3/m (No. 176), 36 atoms in the conventional cell
Cell: a = 8.920 Å, c = 7.723 Å
Tc ×6 at 0.5976 0.6633 0.2500; neighbours 1 O at 1.62 Å, 5 F at 1.82–2.24 Å
O ×6 at 0.3364 0.4761 0.7500; neighbours 1 Tc at 1.62 Å
F ×12 at 0.4233 0.3082 0.9839; neighbours 1 Tc at 1.85 Å
F ×6 at 0.2018 0.1304 0.7500; neighbours 1 Tc at 1.82 Å
F ×6 at 0.5063 0.1541 0.7500; neighbours 2 Tc at 1.92–2.24 Å
Volume 88.7 Å³ per formula unit, formation energy -11.34 eV per formula unit

---

U2P6O21
Space group Cc (No. 9), 116 atoms in the conventional cell
Cell: a = 8.249 Å, b = 10.673 Å, c = 20.017 Å, β = 99.73 °
U ×4 at 0.8073 0.5596 0.4644; neighbours 7 O at 1.98–2.60 Å
U ×4 at 0.1296 0.7412 0.2517; neighbours 8 O at 1.77–3.19 Å
P ×4 at 0.6718 0.1350 0.9667; neighbours 4 O at 1.46–1.74 Å
P ×4 at 0.1720 0.7684 0.7013; neighbours 4 O at 1.46–1.57 Å
P ×4 at 0.5112 0.5586 0.2781; neighbours 4 O at 1.47–1.59 Å
P ×4 at 0.0507 0.5646 0.6215; neighbours 2 O at 1.56–1.73 Å, 1 P at 2.30 Å
P ×4 at 0.9876 0.5658 0.7291; neighbours 3 O at 1.50–1.64 Å, 1 P at 2.30 Å
P ×4 at 0.6651 0.7390 0.9769; neighbours 4 O at 1.45–1.66 Å
O ×4 at 0.7598 0.9069 0.5326; neighbours 1 P at 1.46 Å
O ×4 at 0.9922 0.6982 0.4646; neighbours 1 P at 1.56 Å, 1 U at 2.12 Å
O ×4 at 0.6365 0.7879 0.6652; neighbours 1 U at 1.77 Å
O ×4 at 0.6310 0.5988 0.3456; neighbours 1 O at 1.47 Å, 1 P at 1.59 Å, 1 U at 2.60 Å
O ×4 at 0.8809 0.4398 0.0739; neighbours 1 P at 1.56 Å, 1 U at 2.17 Å
O ×4 at 0.1239 0.6744 0.7548; neighbours 2 P at 1.57–1.64 Å
O ×4 at 0.4871 0.5771 0.7668; neighbours 1 P at 1.47 Å, 1 U at 2.31 Å
O ×4 at 0.3665 0.6389 0.2814; neighbours 1 P at 1.48 Å, 1 U at 2.23 Å
O ×4 at 0.7873 0.4704 0.8555; neighbours 1 O at 1.47 Å, 1 U at 2.18 Å
O ×4 at 0.6429 0.7437 0.8511; neighbours 1 O at 1.43 Å, 1 U at 1.98 Å
O ×4 at 0.7468 0.7864 0.9112; neighbours 1 O at 1.43 Å, 1 P at 1.66 Å, 1 U at 3.19 Å
O ×4 at 0.5984 0.6022 0.2168; neighbours 2 P at 1.56–1.59 Å
O ×4 at 0.1561 0.7913 0.9720; neighbours 1 P at 1.68 Å, 1 U at 2.04 Å
O ×4 at 0.7794 0.2202 0.5363; neighbours 1 P at 1.45 Å
O ×4 at 0.8497 0.7196 0.2047; neighbours 1 P at 1.46 Å, 1 U at 2.35 Å
O ×4 at 0.8225 0.3879 0.2402; neighbours 1 P at 1.50 Å, 1 U at 2.27 Å
O ×4 at 0.0716 0.7249 0.6334; neighbours 2 P at 1.54–1.73 Å
O ×4 at 0.5507 0.0473 0.2698; neighbours 1 P at 1.50 Å, 1 U at 2.22 Å
O ×4 at 0.7056 0.1083 0.8986; neighbours 1 P at 1.47 Å
O ×4 at 0.9752 0.5732 0.9642; neighbours 1 P at 1.74 Å, 1 U at 1.98 Å
O ×4 at 0.6390 0.4044 0.4666; neighbours 1 P at 1.55 Å, 1 U at 2.17 Å
Volume 434.3 Å³ per formula unit, formation energy -61.80 eV per formula unit

---

SmCr2O2
Space group P1 (No. 1), 20 atoms in the conventional cell
Cell: a = 5.973 Å, b = 7.461 Å, c = 7.586 Å, α = 67.13 °, β = 67.34 °, γ = 74.42 °
Sm ×1 at 0.3045 0.9912 0.7114; neighbours 5 O at 2.28–2.47 Å
Sm ×1 at 0.8213 0.1467 0.1849; neighbours 6 O at 2.24–2.81 Å
Sm ×1 at 0.1907 0.5361 0.2223; neighbours 5 O at 2.28–2.47 Å
Sm ×1 at 0.4457 0.0308 0.0642; neighbours 6 O at 2.19–2.51 Å
Cr ×1 at 0.6257 0.5259 0.8106; neighbours 2 O at 2.01–2.14 Å, 2 Cr at 2.29–2.38 Å
Cr ×1 at 0.7172 0.5829 0.1267; neighbours 2 O at 2.00 Å, 1 Cr at 2.54 Å
Cr ×1 at 0.0417 0.4466 0.7355; neighbours 2 O at 1.98–2.03 Å, 2 Cr at 2.29–2.59 Å
Cr ×1 at 0.8602 0.8211 0.7510; neighbours 2 O at 2.00–2.19 Å, 1 Cr at 2.32 Å
Cr ×1 at 0.7404 0.7349 0.4701; neighbours 2 O at 1.98–2.18 Å, 1 Cr at 2.38 Å
Cr ×1 at 0.5129 0.4394 0.5041; neighbours 2 O at 2.10–2.15 Å, 2 Cr at 2.42–2.54 Å
Cr ×1 at 0.2152 0.7708 0.4953; neighbours 2 O at 1.98–2.09 Å, 2 Cr at 2.32–2.59 Å
Cr ×1 at 0.8516 0.2168 0.6072; neighbours 3 O at 1.99–2.31 Å, 1 Cr at 2.42 Å
O ×1 at 0.1645 0.2020 0.9206; neighbours 1 Cr at 1.98 Å, 3 Sm at 2.19–2.43 Å
O ×1 at 0.2276 0.3109 0.5246; neighbours 3 Cr at 2.03–2.31 Å, 2 Sm at 2.28–2.31 Å
O ×1 at 0.4834 0.3244 0.0745; neighbours 1 Cr at 2.01 Å, 3 Sm at 2.28–2.35 Å
O ×1 at 0.8608 0.0170 0.8714; neighbours 2 Cr at 1.99 Å, 3 Sm at 2.34–2.81 Å
O ×1 at 0.0798 0.8528 0.2703; neighbours 2 Cr at 1.98–2.18 Å, 3 Sm at 2.34–2.51 Å
O ×1 at 0.5001 0.7440 0.9577; neighbours 3 Cr at 2.00–2.19 Å, 3 Sm at 2.47 Å
O ×1 at 0.4885 0.9494 0.3835; neighbours 2 Cr at 1.98–2.09 Å, 3 Sm at 2.36–2.43 Å
O ×1 at 0.8683 0.3562 0.3139; neighbours 3 Cr at 2.00–2.15 Å, 2 Sm at 2.26–2.37 Å
Volume 71.1 Å³ per formula unit, formation energy -8.48 eV per formula unit